Polymorphs of SmRu2 (computed, from a machine-learned potential, ±1.9 kJ/mol)

a) P6_3/mmc, 53.5 Å³ per formula unit, energy above the lowest 0.0 kJ/mol
   Sm: 12 Ru at 3.10–3.19 Å, 4 Sm at 3.26 Å
   Ru: 6 Ru at 2.71 Å, 6 Sm at 3.10 Å
   Ru: 6 Ru at 2.59–2.71 Å, 6 Sm at 3.10–3.19 Å
b) Fd-3m, 53.7 Å³ per formula unit, energy above the lowest 7.0 kJ/mol
   Sm: 12 Ru at 3.13 Å, 4 Sm at 3.27 Å
   Ru: 6 Ru at 2.67 Å, 6 Sm at 3.13 Å

---

Polymorphs of Sm3RuO7 (±7 meV/atom)

a) Pna2_1, 143.4 Å³ per formula unit, relative energy 0 meV/atom; a = 14.597 Å, b = 7.369 Å, c = 10.667 Å
   Sm: 7 to 8 O at 2.22–2.79 Å
   Ru: 6 O at 1.91–1.99 Å
   O: 0 to 2 Ru at 1.91–1.99 Å, 2 to 4 Sm at 2.22–2.79 Å

b) Cmcm, 143.3 Å³ per formula unit, relative energy 4 meV/atom; a = 10.665 Å, b = 7.242 Å, c = 7.423 Å
   Sm: 7 to 8 O at 2.24–2.64 Å
   Ru: 6 O at 1.95 Å
   O: 0 to 2 Ru at 1.95 Å, 2 to 4 Sm at 2.24–2.64 Å